Relaxed crystal structure (computed, ±0.03 eV/atom)

K2RuNO2F5
Space group P-1 (No. 2), 22 atoms in the conventional cell
Cell: a = 6.187 Å, b = 6.229 Å, c = 9.728 Å, α = 85.84 °, β = 78.79 °, γ = 89.77 °
K ×2 at 0.6818 0.2122 0.7532; neighbours 5 F at 2.51–2.54 Å, 3 O at 3.05–3.32 Å
K ×2 at 0.2595 0.2594 0.5013; neighbours 12 F at 2.72–3.38 Å
Ru ×2 at 0.8165 0.2767 0.2891; neighbours 1 N at 1.71 Å, 5 F at 1.92–1.97 Å
N ×2 at 0.8978 0.2667 0.1109; neighbours 1 O at 1.16 Å, 1 Ru at 1.71 Å
O ×2 at 0.9475 0.2518 0.9906; neighbours 1 N at 1.16 Å, 1 K at 3.11 Å
O ×2 at 0.5473 0.5858 0.9812; neighbours 1 O at 1.22 Å, 2 K at 3.05–3.32 Å
F ×2 at 0.7178 0.2808 0.4889; neighbours 1 Ru at 1.92 Å, 5 K at 2.54–3.38 Å
F ×2 at 0.0413 0.4848 0.3135; neighbours 1 Ru at 1.96 Å, 3 K at 2.52–2.89 Å
F ×2 at 0.3908 0.4856 0.7195; neighbours 1 Ru at 1.96 Å, 3 K at 2.52–3.09 Å
F ×2 at 0.0108 0.0411 0.3341; neighbours 1 Ru at 1.97 Å, 3 K at 2.52–2.86 Å
F ×2 at 0.4257 0.9325 0.6980; neighbours 1 Ru at 1.97 Å, 3 K at 2.51–3.01 Å
Volume 183.4 Å³ per formula unit, formation energy −1.847 eV/atom

* * *

Relaxed crystal structures (±5 kJ/mol per atom)

Cu2Cr3TaS8
Space group Pc (No. 7), 28 atoms in the conventional cell
Cell: a = 6.924 Å, b = 5.939 Å, c = 12.648 Å, β = 106.12 °
Ta ×2 at 0.5214 0.9424 0.9896; neighbours 6 S at 2.38–2.58 Å
Cr ×2 at 0.2692 0.4156 0.0032; neighbours 6 S at 2.37–2.44 Å
Cr ×2 at 0.7643 0.5841 0.4962; neighbours 6 S at 2.34–2.47 Å
Cr ×2 at 0.0150 0.9101 0.0064; neighbours 6 S at 2.36–2.46 Å
Cu ×2 at 0.8927 0.5873 0.7168; neighbours 4 S at 2.19–2.41 Å
Cu ×2 at 0.4056 0.7758 0.2913; neighbours 4 S at 2.22–2.42 Å
S ×2 at 0.5761 0.2488 0.1167; neighbours 1 Ta at 2.39 Å, 1 Cu at 2.41 Å, 2 Cr at 2.42–2.47 Å
S ×2 at 0.4565 0.4162 0.3859; neighbours 2 Cr at 2.42–2.44 Å, 1 Cu at 2.42 Å, 1 Ta at 2.48 Å
S ×2 at 0.9661 0.5799 0.8965; neighbours 1 Cu at 2.19 Å, 3 Cr at 2.34–2.37 Å
S ×2 at 0.0739 0.7521 0.6102; neighbours 1 Cu at 2.30 Å, 3 Cr at 2.37–2.44 Å
S ×2 at 0.1972 0.0823 0.8869; neighbours 1 Cu at 2.29 Å, 1 Ta at 2.41 Å, 2 Cr at 2.43 Å
S ×2 at 0.8204 0.2506 0.6134; neighbours 2 Cr at 2.36–2.44 Å, 1 Cu at 2.37 Å, 1 Ta at 2.50 Å
S ×2 at 0.3221 0.7505 0.1091; neighbours 1 Cu at 2.22 Å, 2 Cr at 2.36 Å, 1 Ta at 2.58 Å
S ×2 at 0.7196 0.9148 0.3780; neighbours 1 Cu at 2.30 Å, 1 Ta at 2.38 Å, 2 Cr at 2.44–2.46 Å
Volume 249.8 Å³ per formula unit, formation energy −1126 kJ/mol

Sm2V2O7
Space group P-1 (No. 2), 44 atoms in the conventional cell
Cell: a = 6.808 Å, b = 6.905 Å, c = 12.399 Å, α = 99.57 °, β = 100.83 °, γ = 91.66 °
Sm ×2 at 0.1700 0.9707 0.1407; neighbours 8 O at 2.30–3.10 Å
Sm ×2 at 0.7717 0.7125 0.3600; neighbours 8 O at 2.33–2.68 Å
Sm ×2 at 0.2610 0.7180 0.8731; neighbours 8 O at 2.32–2.79 Å
Sm ×2 at 0.6595 0.6209 0.6327; neighbours 8 O at 2.30–2.61 Å
V ×2 at 0.6854 0.8205 0.1031; neighbours 5 O at 1.72–2.24 Å
V ×2 at 0.3075 0.8314 0.3945; neighbours 5 O at 1.71–2.27 Å
V ×2 at 0.1484 0.8138 0.6203; neighbours 4 O at 1.74–1.83 Å
V ×2 at 0.7442 0.5120 0.8792; neighbours 4 O at 1.76–1.83 Å
O ×2 at 0.5003 0.9808 0.1199; neighbours 1 V at 1.72 Å, 2 Sm at 2.31–2.58 Å
O ×2 at 0.6728 0.9652 0.6729; neighbours 1 V at 1.76 Å, 2 Sm at 2.32–2.34 Å
O ×2 at 0.1539 0.0212 0.9545; neighbours 1 V at 1.84 Å, 3 Sm at 2.30–2.37 Å
O ×2 at 0.2438 0.9658 0.5337; neighbours 2 V at 1.81–1.95 Å, 1 Sm at 2.40 Å
O ×2 at 0.1396 0.9976 0.7398; neighbours 2 V at 1.80–2.24 Å, 3 Sm at 2.63–2.79 Å
O ×2 at 0.7805 0.6228 0.1685; neighbours 1 V at 1.78 Å, 2 Sm at 2.32–2.36 Å
O ×2 at 0.1090 0.6599 0.3647; neighbours 1 V at 1.71 Å, 2 Sm at 2.33–2.53 Å
O ×2 at 0.5085 0.6808 0.4592; neighbours 1 V at 1.88 Å, 3 Sm at 2.31–2.38 Å
O ×2 at 0.1601 0.6606 0.0374; neighbours 1 V at 1.76 Å, 2 Sm at 2.30–2.36 Å
O ×2 at 0.9203 0.6942 0.5488; neighbours 1 V at 1.74 Å, 2 Sm at 2.30–2.39 Å
O ×2 at 0.8739 0.6880 0.8178; neighbours 1 V at 1.83 Å, 3 Sm at 2.37–2.59 Å
O ×2 at 0.5836 0.6607 0.9564; neighbours 2 V at 1.82–1.95 Å, 1 Sm at 2.32 Å
O ×2 at 0.3107 0.6376 0.6818; neighbours 1 V at 1.83 Å, 3 Sm at 2.41–2.56 Å
O ×2 at 0.3947 0.6416 0.2449; neighbours 2 V at 1.80–2.27 Å, 3 Sm at 2.61–3.10 Å
Volume 140.9 Å³ per formula unit, formation energy −3268 kJ/mol

PdH16C4N8S4Cl2
Space group Pna2_1 (No. 33), 140 atoms in the conventional cell
Cell: a = 12.722 Å, b = 8.192 Å, c = 15.086 Å
H ×4 at 0.7006 0.5092 0.7847; neighbours 1 N at 1.01 Å
H ×4 at 0.6433 0.5911 0.6911; neighbours 1 N at 1.02 Å
H ×4 at 0.6292 0.1020 0.7304; neighbours 1 N at 1.02 Å
H ×4 at 0.6727 0.2276 0.8167; neighbours 1 N at 1.01 Å
H ×4 at 0.3360 0.6763 0.6445; neighbours 1 N at 1.01 Å
H ×4 at 0.4614 0.6965 0.6032; neighbours 1 N at 1.01 Å
H ×4 at 0.2469 0.4130 0.4788; neighbours 1 N at 1.01 Å
H ×4 at 0.2130 0.5210 0.5743; neighbours 1 N at 1.02 Å
H ×4 at 0.7789 0.3549 0.3789; neighbours 1 N at 1.01 Å
H ×4 at 0.9054 0.3767 0.3397; neighbours 1 N at 1.01 Å
H ×4 at 0.0367 0.4535 0.4353; neighbours 1 N at 1.02 Å
H ×4 at 0.0054 0.5409 0.5371; neighbours 1 N at 1.01 Å
H ×4 at 0.6083 0.4497 0.3102; neighbours 1 N at 1.01 Å
H ×4 at 0.5656 0.5401 0.2126; neighbours 1 N at 1.01 Å
H ×4 at 0.5838 0.8175 0.1913; neighbours 1 N at 1.01 Å
H ×4 at 0.6164 0.9429 0.2806; neighbours 1 N at 1.02 Å
Pd ×4 at 0.6223 0.5088 0.5011; neighbours 4 S at 2.31–2.34 Å
C ×4 at 0.6332 0.3430 0.7011; neighbours 2 N at 1.32 Å, 1 S at 1.73 Å
C ×4 at 0.3655 0.5417 0.5347; neighbours 2 N at 1.32 Å, 1 S at 1.72 Å
C ×4 at 0.8807 0.4634 0.4643; neighbours 2 N at 1.32 Å, 1 S at 1.73 Å
C ×4 at 0.6163 0.6989 0.3068; neighbours 2 N at 1.32 Å, 1 S at 1.72 Å
S ×4 at 0.5714 0.3079 0.6005; neighbours 1 C at 1.73 Å, 1 Pd at 2.32 Å
S ×4 at 0.4494 0.5022 0.4478; neighbours 1 C at 1.72 Å, 1 Pd at 2.34 Å
S ×4 at 0.7954 0.4942 0.5517; neighbours 1 C at 1.73 Å, 1 Pd at 2.33 Å
S ×4 at 0.6683 0.7264 0.4112; neighbours 1 C at 1.72 Å, 1 Pd at 2.31 Å
N ×4 at 0.6627 0.4901 0.7266; neighbours 2 H at 1.01 Å, 1 C at 1.32 Å
N ×4 at 0.6455 0.2155 0.7539; neighbours 2 H at 1.01 Å, 1 C at 1.32 Å
N ×4 at 0.3932 0.6325 0.6043; neighbours 2 H at 1.01 Å, 1 C at 1.33 Å
N ×4 at 0.2695 0.4807 0.5316; neighbours 2 H at 1.01 Å, 1 C at 1.32 Å
N ×4 at 0.8507 0.4073 0.3856; neighbours 2 H at 1.01 Å, 1 C at 1.33 Å
N ×4 at 0.9811 0.4960 0.4780; neighbours 2 H at 1.01 Å, 1 C at 1.32 Å
N ×4 at 0.5924 0.5528 0.2754; neighbours 2 H at 1.01 Å, 1 C at 1.32 Å
N ×4 at 0.6053 0.8290 0.2555; neighbours 2 H at 1.01 Å, 1 C at 1.32 Å
Cl ×4 at 0.6495 0.1809 0.3454
Cl ×4 at 0.5984 0.8560 0.6637
Volume 393.0 Å³ per formula unit, formation energy −960 kJ/mol

Sm3Ni6Sn4
Space group P6_3mc (No. 186), 26 atoms in the conventional cell
Cell: a = 8.823 Å, c = 7.413 Å
Sm ×6 at 0.4775 0.9550 0.7100; neighbours 6 Ni at 2.99–3.46 Å, 6 Sn at 3.16–3.28 Å, 4 Sm at 3.77–3.82 Å
Ni ×6 at 0.8340 0.6679 0.5472; neighbours 4 Sn at 2.57–2.73 Å, 3 Ni at 2.58–2.61 Å, 4 Sm at 2.99–3.46 Å
Ni ×6 at 0.0952 0.1904 0.7274; neighbours 5 Ni at 2.52–2.61 Å, 3 Sn at 2.52–2.56 Å, 2 Sm at 3.18 Å
Sn ×6 at 0.8388 0.6776 0.9158; neighbours 6 Ni at 2.52–2.73 Å, 4 Sm at 3.16–3.28 Å
Sn ×2 at 0.6667 0.3333 0.5162; neighbours 3 Ni at 2.57 Å, 6 Sm at 3.16–3.23 Å
Volume 249.9 Å³ per formula unit, formation energy −601 kJ/mol